## Crystal structures (calculated, from a machine-learned potential, ±0.05 eV per atom)

Cs2Ca5N4
Space group P4/ncc (No. 130), 44 atoms in the conventional cell, origin choice 2
Cell: a = 7.829 Å, c = 17.332 Å
Cs ×8 at 0.9839 0.0161 0.2500; neighbours 4 N at 3.16–4.02 Å
Ca ×4 at 0.7500 0.7500 0.4166; neighbours 4 N at 2.55 Å
Ca ×16 at 0.1370 0.5803 0.4360; neighbours 4 N at 2.36–2.55 Å
N ×16 at 0.6305 0.0534 0.4171; neighbours 5 Ca at 2.36–2.55 Å, 2 Cs at 3.16–4.02 Å
Volume 265.6 Å³ per formula unit, formation energy −4.44 eV per formula unit

---

NaLiMoH4O6
Space group Pbca (No. 61), 104 atoms in the conventional cell
Cell: a = 8.162 Å, b = 10.262 Å, c = 13.135 Å
Na ×8 at 0.8486 0.0011 0.4075; neighbours 6 O at 2.33–2.44 Å
Li ×8 at 0.7691 0.4388 0.1373; neighbours 5 O at 2.01–2.15 Å
Mo ×8 at 0.4906 0.1916 0.4754; neighbours 4 O at 1.75–1.78 Å
H ×8 at 0.9180 0.5971 0.2609; neighbours 1 O at 0.98 Å
H ×8 at 0.9126 0.6628 0.1557; neighbours 1 O at 0.98 Å
H ×8 at 0.7308 0.2821 0.3054; neighbours 1 O at 0.98 Å
H ×8 at 0.8922 0.3573 0.3117; neighbours 1 O at 0.98 Å
O ×8 at 0.6395 0.1523 0.3819; neighbours 1 Mo at 1.77 Å, 1 Na at 2.33 Å
O ×8 at 0.4329 0.3560 0.4573; neighbours 1 Mo at 1.77 Å, 1 Li at 2.01 Å, 2 Na at 2.40 Å
O ×8 at 0.5681 0.1741 0.6010; neighbours 1 Mo at 1.78 Å, 1 Li at 2.06 Å
O ×8 at 0.3202 0.0890 0.4625; neighbours 1 Mo at 1.75 Å, 1 Li at 2.15 Å, 1 Na at 2.38 Å
O ×8 at 0.5685 0.4212 0.6885; neighbours 2 H at 0.98 Å, 1 Li at 2.07 Å, 1 Na at 2.33 Å
O ×8 at 0.7835 0.3616 0.2811; neighbours 2 H at 0.98 Å, 1 Li at 2.05 Å, 1 Na at 2.44 Å
Volume 137.5 Å³ per formula unit, formation energy −22.38 eV per formula unit

---

Ag2CaO4
Space group Ama2 (No. 40), 28 atoms in the conventional cell
Cell: a = 9.479 Å, b = 10.668 Å, c = 3.556 Å
Ca ×4 at 0.2500 0.4156 0.0518; neighbours 8 O at 2.24–3.12 Å
Ag ×8 at 0.5659 0.3608 0.4926; neighbours 5 O at 1.97–2.65 Å
O ×8 at 0.8875 0.2268 0.8780; neighbours 3 Ag at 1.97–2.65 Å, 2 Ca at 2.31–3.12 Å
O ×4 at 0.7500 0.4528 0.5614; neighbours 2 Ag at 2.02 Å, 2 Ca at 2.24–2.29 Å
O ×4 at 0.5000 0.5000 0.1446; neighbours 2 Ag at 2.03 Å, 2 Ca at 2.56 Å
Volume 89.9 Å³ per formula unit, formation energy −6.65 eV per formula unit

---

Cs2OsBrClF4
Space group Fmm2 (No. 42), 36 atoms in the conventional cell
Cell: a = 9.783 Å, b = 10.128 Å, c = 8.349 Å
Cs ×8 at 0.2500 0.2500 0.7427; neighbours 8 F at 3.23–3.36 Å, 2 Cl at 3.52 Å, 2 Br at 3.55 Å
Os ×4 at 0.0000 0.0000 0.0014; neighbours 4 F at 1.93–1.96 Å, 1 Cl at 2.34 Å, 1 Br at 2.48 Å
Br ×4 at 0.0000 0.5000 0.7983; neighbours 1 Os at 2.48 Å, 4 Cs at 3.55 Å
Cl ×4 at 0.0000 0.0000 0.7209; neighbours 1 Os at 2.34 Å, 4 Cs at 3.52 Å
F ×8 at 0.0000 0.3067 0.5002; neighbours 1 Os at 1.96 Å, 4 Cs at 3.23–3.31 Å
F ×8 at 0.3030 0.0000 0.5006; neighbours 1 Os at 1.93 Å, 4 Cs at 3.28–3.36 Å
Volume 206.8 Å³ per formula unit, formation energy −18.43 eV per formula unit

---

C2H2N3
Space group Pnma (No. 62), 56 atoms in the conventional cell
Cell: a = 6.499 Å, b = 7.528 Å, c = 13.087 Å
H ×4 at 0.0059 0.7500 0.5379; neighbours 1 N at 1.04 Å
H ×8 at 0.2064 0.6356 0.5869; neighbours 1 N at 1.03 Å
H ×4 at 0.0470 0.7500 0.6623; neighbours 1 N at 1.02 Å
C ×8 at 0.0006 0.6578 0.1196; neighbours 1 N at 1.35 Å, 2 C at 1.39–1.42 Å
C ×8 at 0.3468 0.5422 0.3420; neighbours 1 N at 1.16 Å, 1 C at 1.42 Å
N ×4 at 0.1199 0.7500 0.5934; neighbours 4 H at 1.02–1.04 Å
N ×8 at 0.1782 0.6039 0.0767; neighbours 1 N at 1.33 Å, 1 C at 1.35 Å
N ×4 at 0.2816 0.7500 0.0521; neighbours 2 N at 1.33 Å
N ×8 at 0.2155 0.0446 0.3091; neighbours 1 C at 1.16 Å
Volume 80.0 Å³ per formula unit, formation energy 1.30 eV per formula unit

---

Zr2H4P3NO12
Space group R3c (No. 161), 132 atoms in the conventional cell
Cell: a = 8.647 Å, c = 24.461 Å
Zr ×6 at 0.3333 0.6667 0.5145; neighbours 6 O at 2.07 Å
Zr ×6 at 0.0000 0.0000 0.6509; neighbours 6 O at 2.06 Å
P ×18 at 0.6692 0.6201 0.5821; neighbours 4 O at 1.52 Å
H ×6 at 0.0000 0.0000 0.5371; neighbours 1 N at 1.02 Å
H ×18 at 0.8726 0.9338 0.4808; neighbours 1 N at 1.02 Å
N ×6 at 0.3333 0.6667 0.6622; neighbours 4 H at 1.02 Å
O ×18 at 0.3913 0.5092 0.3667; neighbours 1 P at 1.53 Å, 1 Zr at 2.06 Å
O ×18 at 0.5101 0.6413 0.5656; neighbours 1 P at 1.53 Å, 1 Zr at 2.07 Å
O ×18 at 0.8269 0.8004 0.5984; neighbours 1 P at 1.52 Å, 1 Zr at 2.07 Å
O ×18 at 0.1727 0.7212 0.4646; neighbours 1 P at 1.53 Å, 1 Zr at 2.07 Å
Volume 264.0 Å³ per formula unit, formation energy −54.35 eV per formula unit

* * *

## Crystal structures (±1.2 kcal/mol per atom)

### Li4FeSi2O8
Space group P-1 (No. 2), 15 atoms in the conventional cell
Cell: a = 4.771 Å, b = 5.293 Å, c = 6.052 Å, α = 96.71 °, β = 91.28 °, γ = 97.49 °
Li ×2 at 0.1627 0.2989 0.5267; neighbours 4 O at 1.96–2.00 Å
Li ×2 at 0.2290 0.5349 0.1912; neighbours 4 O at 1.89–2.25 Å
Fe ×1 at 0.0000 0.0000 0.0000; neighbours 6 O at 1.86–2.09 Å
Si ×2 at 0.3586 0.8253 0.7257; neighbours 4 O at 1.58–1.68 Å
O ×2 at 0.1777 0.7085 0.9357; neighbours 1 Si at 1.68 Å, 1 Fe at 1.86 Å, 2 Li at 1.92–2.25 Å
O ×2 at 0.2417 0.6727 0.4941; neighbours 1 Si at 1.58 Å, 3 Li at 1.89–2.00 Å
O ×2 at 0.3092 0.1815 0.2369; neighbours 1 Si at 1.60 Å, 2 Li at 1.97–2.01 Å, 1 Fe at 2.09 Å
O ×2 at 0.2376 0.1077 0.7749; neighbours 1 Si at 1.67 Å, 1 Fe at 1.88 Å, 1 Li at 1.96 Å
Volume 150.4 Å³ per formula unit, formation energy -844 kcal/mol

### AgAu
Space group R-3m (No. 166), 6 atoms in the conventional cell
Cell: a = 2.863 Å, c = 14.061 Å
Ag ×3 at 0.0000 0.0000 0.0000; neighbours 6 Ag at 2.86 Å, 6 Au at 2.87 Å
Au ×3 at 0.6667 0.3333 0.8333; neighbours 6 Au at 2.86 Å, 6 Ag at 2.87 Å
Volume 33.3 Å³ per formula unit, formation energy -2 kcal/mol
Same arrangement of atoms: AgCd, VNi, IrPd, RhNi

### Li2Co3CrO8
Space group P4_3 (No. 78), 56 atoms in the conventional cell
Cell: a = 7.994 Å, c = 7.931 Å
Li ×4 at 0.0029 0.7531 0.0046; neighbours 4 O at 1.89 Å
Li ×4 at 0.7479 0.4956 0.7454; neighbours 4 O at 1.90–1.91 Å
Cr ×4 at 0.6249 0.8716 0.8777; neighbours 6 O at 1.88–1.93 Å
Co ×4 at 0.3720 0.6257 0.8720; neighbours 6 O at 1.89–1.92 Å
Co ×4 at 0.1236 0.3741 0.8751; neighbours 6 O at 1.88–1.91 Å
Co ×4 at 0.8748 0.1235 0.8768; neighbours 6 O at 1.88–1.90 Å
O ×4 at 0.6089 0.6366 0.8806; neighbours 1 Cr at 1.88 Å, 2 Co at 1.90–1.92 Å, 1 Li at 1.91 Å
O ×4 at 0.3838 0.8624 0.8875; neighbours 1 Li at 1.89 Å, 2 Co at 1.89 Å, 1 Cr at 1.93 Å
O ×4 at 0.1096 0.1398 0.8904; neighbours 3 Co at 1.88 Å, 1 Li at 1.89 Å
O ×4 at 0.1336 0.6108 0.8652; neighbours 1 Cr at 1.89 Å, 2 Co at 1.90 Å, 1 Li at 1.90 Å
O ×4 at 0.8857 0.3599 0.8875; neighbours 2 Co at 1.89 Å, 1 Cr at 1.91 Å, 1 Li at 1.91 Å
O ×4 at 0.3584 0.3899 0.8586; neighbours 3 Co at 1.89 Å, 1 Li at 1.90 Å
O ×4 at 0.6382 0.1108 0.8644; neighbours 2 Co at 1.90 Å, 1 Li at 1.91 Å, 1 Cr at 1.92 Å
O ×4 at 0.8660 0.8876 0.8647; neighbours 2 Co at 1.89 Å, 1 Li at 1.89 Å, 1 Cr at 1.93 Å
Volume 126.7 Å³ per formula unit, formation energy -540 kcal/mol